# Relaxed crystal structures (calculated, ±0.03 eV per atom)

ZnSb2O4
Space group P1 (No. 1), 14 atoms in the conventional cell
Cell: a = 5.597 Å, b = 5.615 Å, c = 7.528 Å, α = 74.72 °, β = 76.39 °, γ = 73.21 °
Zn ×1 at 0.7226 0.7396 0.7474; neighbours 4 O at 1.94–2.02 Å
Zn ×1 at 0.5871 0.5724 0.3993; neighbours 4 O at 2.00–2.07 Å
Sb ×1 at 0.6237 0.2039 0.0376; neighbours 3 O at 1.97–2.00 Å
Sb ×1 at 0.1730 0.6749 0.0155; neighbours 4 O at 1.95–2.35 Å
Sb ×1 at 0.9923 0.9904 0.3427; neighbours 3 O at 1.92–1.96 Å
Sb ×1 at 0.1374 0.1701 0.6677; neighbours 4 O at 2.03–2.22 Å
O ×1 at 0.2816 0.8462 0.4661; neighbours 1 Sb at 1.92 Å, 1 Zn at 2.01 Å
O ×1 at 0.8346 0.2385 0.5031; neighbours 2 Sb at 1.96–2.22 Å, 1 Zn at 2.07 Å
O ×1 at 0.5161 0.4869 0.1757; neighbours 2 Sb at 2.00–2.35 Å, 1 Zn at 2.02 Å
O ×1 at 0.8754 0.3704 0.8541; neighbours 2 Sb at 1.98–2.07 Å, 1 Zn at 2.02 Å
O ×1 at 0.7937 0.7493 0.4804; neighbours 1 Sb at 1.93 Å, 2 Zn at 1.94–2.00 Å
O ×1 at 0.3845 0.9080 0.8655; neighbours 2 Sb at 1.97–2.22 Å, 1 Zn at 1.97 Å
O ×1 at 0.3683 0.4076 0.8814; neighbours 2 Sb at 1.95–1.97 Å
O ×1 at 0.9595 0.8919 0.8136; neighbours 1 Zn at 1.98 Å, 2 Sb at 2.03–2.06 Å
Volume 107.6 Å³ per formula unit, formation energy -10.16 eV per formula unit

ZnSb2O4
Space group P1 (No. 1), 42 atoms in the conventional cell
Cell: a = 6.213 Å, b = 7.397 Å, c = 16.203 Å, α = 88.02 °, β = 86.31 °, γ = 69.93 °
Zn ×1 at 0.6483 0.2313 0.1133; neighbours 4 O at 1.91–2.14 Å
Zn ×1 at 0.5530 0.5368 0.3202; neighbours 4 O at 1.95–2.04 Å
Zn ×1 at 0.1767 0.1266 0.1493; neighbours 4 O at 1.91–2.06 Å
Zn ×1 at 0.7648 0.2962 0.6639; neighbours 4 O at 1.96–2.05 Å
Zn ×1 at 0.6729 0.4905 0.4955; neighbours 4 O at 1.95–1.99 Å
Zn ×1 at 0.7621 0.9715 0.8038; neighbours 4 O at 1.88–2.03 Å
Sb ×1 at 0.1992 0.5698 0.1793; neighbours 4 O at 1.94–2.45 Å
Sb ×1 at 0.1350 0.2974 0.3572; neighbours 3 O at 1.92–1.99 Å
Sb ×1 at 0.0971 0.3910 0.9987; neighbours 4 O at 1.97–2.33 Å
Sb ×1 at 0.6450 0.7522 0.1445; neighbours 3 O at 1.93–2.03 Å
Sb ×1 at 0.4897 0.0991 0.5313; neighbours 3 O at 1.89–1.96 Å
Sb ×1 at 0.2832 0.9526 0.7029; neighbours 3 O at 1.99–2.04 Å
Sb ×1 at 0.1518 0.8594 0.4624; neighbours 3 O at 1.93–1.99 Å
Sb ×1 at 0.5917 0.5731 0.8490; neighbours 4 O at 1.98–2.22 Å
Sb ×1 at 0.8255 0.9055 0.3077; neighbours 4 O at 1.99–2.45 Å
Sb ×1 at 0.2529 0.3616 0.7985; neighbours 4 O at 1.95–2.36 Å
Sb ×1 at 0.9204 0.6919 0.6473; neighbours 3 O at 1.90–1.98 Å
Sb ×1 at 0.1267 0.9356 0.9487; neighbours 3 O at 1.88–2.05 Å
O ×1 at 0.3494 0.2625 0.0711; neighbours 2 Zn at 1.96–2.06 Å, 1 Sb at 1.97 Å
O ×1 at 0.1210 0.3243 0.2360; neighbours 2 Sb at 1.97–2.19 Å, 1 Zn at 1.99 Å
O ×1 at 0.9392 0.2337 0.0680; neighbours 2 Zn at 1.91–1.98 Å, 1 Sb at 2.03 Å
O ×1 at 0.7312 0.9758 0.1626; neighbours 1 Zn at 1.94 Å, 2 Sb at 1.94–2.45 Å
O ×1 at 0.8117 0.3762 0.3873; neighbours 1 Sb at 1.92 Å, 2 Zn at 1.99 Å
O ×1 at 0.5167 0.4462 0.2064; neighbours 1 Sb at 1.94 Å, 2 Zn at 2.04–2.14 Å
O ×1 at 0.2336 0.1579 0.6147; neighbours 2 Sb at 1.96–2.01 Å
O ×1 at 0.6771 0.7244 0.2684; neighbours 1 Zn at 1.95 Å, 2 Sb at 2.01–2.03 Å
O ×1 at 0.4078 0.6340 0.4304; neighbours 1 Sb at 1.93 Å, 2 Zn at 1.97 Å
O ×1 at 0.3137 0.8533 0.1537; neighbours 1 Zn at 1.91 Å, 2 Sb at 1.93–2.45 Å
O ×1 at 0.1714 0.0198 0.3631; neighbours 2 Sb at 1.99 Å
O ×1 at 0.1225 0.6944 0.2857; neighbours 2 Sb at 1.94–1.99 Å
O ×1 at 0.9540 0.0919 0.7350; neighbours 2 Zn at 1.96–1.99 Å, 1 Sb at 1.99 Å
O ×1 at 0.6759 0.9156 0.6094; neighbours 2 Sb at 1.94 Å
O ×1 at 0.8116 0.5130 0.5978; neighbours 1 Sb at 1.90 Å, 2 Zn at 1.95–1.99 Å
O ×1 at 0.4411 0.0995 0.7675; neighbours 2 Sb at 1.95–2.04 Å, 1 Zn at 2.01 Å
O ×1 at 0.3722 0.4217 0.8996; neighbours 3 Sb at 1.97–2.33 Å
O ×1 at 0.8859 0.8033 0.4263; neighbours 2 Sb at 1.96–2.05 Å
O ×1 at 0.5259 0.4464 0.7525; neighbours 2 Sb at 1.98–2.09 Å, 1 Zn at 2.05 Å
O ×1 at 0.6059 0.2897 0.5638; neighbours 1 Sb at 1.89 Å, 2 Zn at 1.96 Å
O ×1 at 0.1312 0.1989 0.9093; neighbours 3 Sb at 2.01–2.36 Å
O ×1 at 0.8364 0.9504 0.9153; neighbours 1 Zn at 1.88 Å, 1 Sb at 1.88 Å
O ×1 at 0.7590 0.7201 0.7578; neighbours 2 Sb at 1.98–2.22 Å, 1 Zn at 2.03 Å
O ×1 at 0.3098 0.8048 0.8446; neighbours 2 Sb at 1.99–2.05 Å
Volume 116.3 Å³ per formula unit, formation energy -10.22 eV per formula unit

---

# Relaxed crystal structures (±0.7 kcal/mol per atom)

ZnSb2O4
Space group C2 (No. 5), 28 atoms in the conventional cell
Cell: a = 13.474 Å, b = 5.391 Å, c = 8.147 Å, β = 119.51 °
Zn ×2 at 0.0000 0.9959 0.5000; neighbours 4 O at 1.94–1.96 Å
Zn ×2 at 0.0000 0.4994 0.5000; neighbours 4 O at 1.95–1.97 Å
Sb ×4 at 0.6790 0.2628 0.3409; neighbours 3 O at 1.94–1.97 Å
Sb ×4 at 0.8524 0.2487 0.0608; neighbours 3 O at 1.93 Å
O ×4 at 0.6042 0.7467 0.6732; neighbours 1 Sb at 1.95 Å, 2 Zn at 1.96 Å
O ×4 at 0.7922 0.5847 0.0212; neighbours 2 Sb at 1.93 Å
O ×4 at 0.7808 0.4131 0.5893; neighbours 2 Sb at 1.97 Å
O ×4 at 0.4514 0.2487 0.6184; neighbours 2 Zn at 1.94 Å, 1 Sb at 1.94 Å
Volume 128.7 Å³ per formula unit, formation energy -243 kcal/mol

Zn2Sb3O8
Space group P1 (No. 1), 13 atoms in the conventional cell
Cell: a = 5.396 Å, b = 6.135 Å, c = 6.218 Å, α = 70.21 °, β = 70.47 °, γ = 70.46 °
Zn ×1 at 0.3625 0.6582 0.6798; neighbours 4 O at 1.94–2.07 Å
Zn ×1 at 0.6565 0.3414 0.3043; neighbours 4 O at 1.94–2.09 Å
Sb ×1 at 0.4890 0.9774 0.0442; neighbours 4 O at 2.07–2.24 Å
Sb ×1 at 0.0138 0.2922 0.6740; neighbours 4 O at 1.94–2.05 Å
Sb ×1 at 0.0047 0.7389 0.2627; neighbours 6 O at 1.95–2.02 Å
O ×1 at 0.2388 0.4041 0.3474; neighbours 2 Sb at 2.01 Å, 1 Zn at 2.09 Å
O ×1 at 0.7751 0.6321 0.5848; neighbours 2 Sb at 1.99–2.05 Å, 1 Zn at 2.07 Å
O ×1 at 0.2762 0.7888 0.9580; neighbours 2 Sb at 1.97–2.16 Å, 1 Zn at 2.00 Å
O ×1 at 0.7745 0.0611 0.1791; neighbours 2 Sb at 1.95–2.24 Å, 1 Zn at 1.95 Å
O ×1 at 0.2402 0.8487 0.3740; neighbours 2 Sb at 2.01–2.10 Å, 1 Zn at 2.06 Å
O ×1 at 0.1759 0.4046 0.8373; neighbours 1 Sb at 1.94 Å, 1 Zn at 1.94 Å
O ×1 at 0.7598 0.6538 0.1409; neighbours 2 Sb at 2.00–2.07 Å, 1 Zn at 2.01 Å
O ×1 at 0.7331 0.1988 0.6134; neighbours 1 Zn at 1.94 Å, 1 Sb at 1.97 Å
Volume 176.8 Å³ per formula unit, formation energy -417 kcal/mol

Zn3Sb2O7
Space group P2_1 (No. 4), 24 atoms in the conventional cell
Cell: a = 5.400 Å, b = 5.285 Å, c = 10.088 Å, β = 103.03 °
Zn ×2 at 0.7308 0.7486 0.9917; neighbours 4 O at 1.95–2.07 Å
Zn ×2 at 0.5767 0.7931 0.5864; neighbours 4 O at 1.96–2.05 Å
Zn ×2 at 0.0056 0.7956 0.4187; neighbours 4 O at 1.98–2.02 Å
Sb ×2 at 0.4182 0.7423 0.2223; neighbours 4 O at 2.03–2.32 Å
Sb ×2 at 0.8570 0.2540 0.2201; neighbours 6 O at 1.93–2.04 Å
O ×2 at 0.9245 0.6664 0.5927; neighbours 3 Zn at 1.98–2.02 Å, 1 Sb at 2.04 Å
O ×2 at 0.6506 0.1740 0.5911; neighbours 3 Zn at 1.99–2.05 Å, 1 Sb at 2.03 Å
O ×2 at 0.2486 0.0553 0.6829; neighbours 1 Zn at 1.98 Å, 2 Sb at 2.02–2.09 Å
O ×2 at 0.4045 0.5773 0.6958; neighbours 1 Zn at 1.96 Å, 2 Sb at 2.03–2.09 Å
O ×2 at 0.8341 0.8832 0.8265; neighbours 2 Sb at 1.96–2.32 Å, 1 Zn at 2.00 Å
O ×2 at 0.3736 0.9038 0.9398; neighbours 1 Sb at 1.97 Å, 2 Zn at 2.05–2.07 Å
O ×2 at 0.9236 0.9262 0.1507; neighbours 1 Sb at 1.93 Å, 1 Zn at 1.95 Å
Volume 140.2 Å³ per formula unit, formation energy -455 kcal/mol

ZnSb2O4
Space group P1 (No. 1), 42 atoms in the conventional cell
Cell: a = 5.795 Å, b = 5.846 Å, c = 21.115 Å, α = 96.06 °, β = 94.21 °, γ = 110.36 °
Zn ×1 at 0.3507 0.9094 0.0650; neighbours 4 O at 1.98–2.04 Å
Zn ×1 at 0.8216 0.9401 0.3932; neighbours 3 O at 1.90–1.98 Å
Zn ×1 at 0.3852 0.3852 0.9866; neighbours 4 O at 1.92–2.15 Å
Zn ×1 at 0.4679 0.9547 0.7018; neighbours 4 O at 1.94–2.01 Å
Zn ×1 at 0.5015 0.1025 0.2829; neighbours 4 O at 1.96–2.00 Å
Zn ×1 at 0.0566 0.0618 0.6279; neighbours 4 O at 1.89–2.12 Å
Sb ×1 at 0.9191 0.9915 0.1827; neighbours 3 O at 1.97–2.07 Å
Sb ×1 at 0.8846 0.4046 0.0955; neighbours 3 O at 1.92–1.99 Å
Sb ×1 at 0.4810 0.9552 0.5413; neighbours 3 O at 1.96 Å
Sb ×1 at 0.4236 0.5644 0.1912; neighbours 4 O at 1.95–2.20 Å
Sb ×1 at 0.1213 0.4664 0.3165; neighbours 4 O at 2.00–2.32 Å
Sb ×1 at 0.4657 0.3184 0.4306; neighbours 3 O at 1.94–2.01 Å
Sb ×1 at 0.9702 0.0087 0.7828; neighbours 4 O at 1.94–2.34 Å
Sb ×1 at 0.0070 0.5153 0.5282; neighbours 4 O at 1.97–2.13 Å
Sb ×1 at 0.5706 0.4060 0.8279; neighbours 3 O at 1.92–2.02 Å
Sb ×1 at 0.8310 0.5395 0.6702; neighbours 4 O at 1.98–2.35 Å
Sb ×1 at 0.2214 0.7307 0.9038; neighbours 3 O at 1.93–1.99 Å
Sb ×1 at 0.8202 0.0984 0.9432; neighbours 3 O at 1.97–2.00 Å
O ×1 at 0.5689 0.8909 0.1422; neighbours 2 Sb at 2.00–2.20 Å, 1 Zn at 2.02 Å
O ×1 at 0.7763 0.6949 0.2245; neighbours 2 Sb at 1.96 Å
O ×1 at 0.0073 0.7462 0.0849; neighbours 1 Sb at 1.92 Å, 1 Zn at 1.98 Å
O ×1 at 0.5499 0.2562 0.0479; neighbours 2 Zn at 1.92–2.04 Å, 1 Sb at 1.97 Å
O ×1 at 0.2972 0.7584 0.2506; neighbours 2 Sb at 1.95–2.32 Å, 1 Zn at 1.96 Å
O ×1 at 0.1453 0.8615 0.4954; neighbours 2 Sb at 1.97–2.11 Å
O ×1 at 0.8439 0.2080 0.2563; neighbours 1 Zn at 2.00 Å, 2 Sb at 2.02–2.07 Å
O ×1 at 0.0323 0.2865 0.0229; neighbours 2 Sb at 1.98 Å, 1 Zn at 2.15 Å
O ×1 at 0.5735 0.6297 0.3968; neighbours 1 Zn at 1.90 Å, 1 Sb at 1.94 Å
O ×1 at 0.3595 0.6158 0.5608; neighbours 2 Sb at 1.96 Å
O ×1 at 0.3502 0.3484 0.2678; neighbours 1 Zn at 1.97 Å, 2 Sb at 2.00–2.13 Å
O ×1 at 0.1350 0.1846 0.3761; neighbours 1 Zn at 1.97 Å, 2 Sb at 2.01–2.19 Å
O ×1 at 0.8779 0.7063 0.5912; neighbours 2 Sb at 2.00 Å, 1 Zn at 2.01 Å
O ×1 at 0.8003 0.9283 0.6939; neighbours 2 Sb at 1.98–2.35 Å, 2 Zn at 2.00–2.12 Å
O ×1 at 0.3983 0.0870 0.6229; neighbours 2 Zn at 1.95–1.98 Å, 1 Sb at 1.97 Å
O ×1 at 0.6169 0.1401 0.3746; neighbours 1 Sb at 1.94 Å, 2 Zn at 1.97 Å
O ×1 at 0.0460 0.9125 0.9482; neighbours 2 Sb at 1.93–1.97 Å
O ×1 at 0.1425 0.7631 0.7221; neighbours 1 Zn at 1.94 Å, 2 Sb at 1.98–2.34 Å
O ×1 at 0.9632 0.3307 0.6109; neighbours 1 Zn at 1.89 Å, 2 Sb at 2.03–2.13 Å
O ×1 at 0.6595 0.1377 0.7862; neighbours 2 Sb at 1.96–2.18 Å, 1 Zn at 2.01 Å
O ×1 at 0.3995 0.7218 0.9860; neighbours 2 Zn at 1.94–1.99 Å, 1 Sb at 1.97 Å
O ×1 at 0.2516 0.2875 0.7675; neighbours 2 Sb at 1.94–2.02 Å
O ×1 at 0.9728 0.3909 0.8986; neighbours 2 Sb at 1.99 Å
O ×1 at 0.4327 0.2599 0.9003; neighbours 1 Sb at 1.92 Å, 1 Zn at 1.97 Å
Volume 110.4 Å³ per formula unit, formation energy -232 kcal/mol